Relaxed crystal structures (calculated, from a machine-learned potential, ±0.7 kcal/mol per atom)

### NaAlGeP2SO12
Space group Cc (No. 9), 72 atoms in the conventional cell
Cell: a = 14.288 Å, b = 8.208 Å, c = 8.528 Å, β = 123.75 °
Na ×4 at 0.7531 0.7654 0.4952; neighbours 6 O at 2.32–2.48 Å
Al ×4 at 0.1036 0.2602 0.0671; neighbours 6 O at 1.78–1.97 Å
Ge ×4 at 0.8945 0.7512 0.9381; neighbours 6 O at 1.81–1.93 Å
P ×4 at 0.9992 0.4621 0.2543; neighbours 4 O at 1.50–1.54 Å
P ×4 at 0.8583 0.8932 0.2529; neighbours 4 O at 1.50–1.55 Å
S ×4 at 0.1444 0.8931 0.2515; neighbours 4 O at 1.44–1.48 Å
O ×4 at 0.9225 0.5669 0.0772; neighbours 1 P at 1.54 Å, 1 Ge at 1.82 Å
O ×4 at 0.0467 0.8231 0.0775; neighbours 1 S at 1.48 Å, 1 Ge at 1.90 Å
O ×4 at 0.8566 0.8748 0.0707; neighbours 1 P at 1.55 Å, 1 Ge at 1.81 Å
O ×4 at 0.0744 0.4387 0.9280; neighbours 1 P at 1.50 Å, 1 Al at 1.78 Å
O ×4 at 0.9629 0.1738 0.9239; neighbours 1 P at 1.50 Å, 1 Al at 1.82 Å
O ×4 at 0.1447 0.1361 0.9185; neighbours 1 S at 1.44 Å, 1 Al at 1.95 Å
O ×4 at 0.9139 0.6390 0.7704; neighbours 1 P at 1.54 Å, 1 Ge at 1.85 Å, 1 Na at 2.42 Å
O ×4 at 0.8534 0.9200 0.7681; neighbours 1 P at 1.54 Å, 1 Ge at 1.85 Å, 1 Na at 2.32 Å
O ×4 at 0.2395 0.1892 0.7617; neighbours 1 S at 1.48 Å, 1 Ge at 1.93 Å, 1 Na at 2.47 Å
O ×4 at 0.0748 0.3499 0.2318; neighbours 1 P at 1.51 Å, 1 Al at 1.82 Å, 1 Na at 2.38 Å
O ×4 at 0.1517 0.0673 0.2329; neighbours 1 S at 1.45 Å, 1 Al at 1.97 Å, 1 Na at 2.48 Å
O ×4 at 0.7558 0.8143 0.2302; neighbours 1 P at 1.51 Å, 1 Al at 1.87 Å, 1 Na at 2.32 Å
Volume 207.9 Å³ per formula unit, formation energy -985 kcal/mol

---

### Na3Al2Ge2P5SO24
Space group P1 (No. 1), 111 atoms in the conventional cell
Cell: a = 8.262 Å, b = 8.276 Å, c = 21.213 Å, α = 90.09 °, β = 90.11 °, γ = 119.89 °
Na: neighbours 6 to 8 O at 2.21–3.05 Å
Al: neighbours 6 O at 1.81–1.95 Å
Ge: neighbours 6 O at 1.79–2.06 Å
P: neighbours 4 O at 1.49–1.56 Å
S: neighbours 4 O at 1.44–1.48 Å
O: neighbours 0 to 1 S at 1.44–1.48 Å, 0 to 1 Ge at 1.79–2.06 Å, 0 to 1 P at 1.49–1.56 Å, 0 to 2 Na at 2.21–3.05 Å, 0 to 1 Al at 1.81–1.95 Å
Volume 419.2 Å³ per formula unit, formation energy -2130 kcal/mol

---

### Na4AlSi2GePO12
Space group Cc (No. 9), 84 atoms in the conventional cell
Cell: a = 14.927 Å, b = 8.640 Å, c = 8.580 Å, β = 124.96 °
Na ×4 at 0.3171 0.9309 0.3811; neighbours 8 O at 2.29–2.89 Å
Na ×4 at 0.4881 0.3793 0.7600; neighbours 7 O at 2.32–2.76 Å
Na ×4 at 0.1858 0.4430 0.1146; neighbours 8 O at 2.35–2.89 Å
Na ×4 at 0.2443 0.2501 0.4937; neighbours 6 O at 2.34–2.44 Å
Al ×4 at 0.1057 0.2577 0.6467; neighbours 6 O at 1.80–2.06 Å
Si ×4 at 0.5010 0.0386 0.7472; neighbours 4 O at 1.59–1.65 Å
Si ×4 at 0.3578 0.6051 0.4625; neighbours 4 O at 1.59–1.65 Å
Ge ×4 at 0.3954 0.2518 0.3524; neighbours 6 O at 1.82–2.01 Å
P ×4 at 0.1458 0.1079 0.0362; neighbours 4 O at 1.51–1.55 Å
O ×4 at 0.1526 0.1401 0.8702; neighbours 1 P at 1.51 Å, 1 Al at 1.91 Å, 1 Na at 2.48 Å
O ×4 at 0.0822 0.4362 0.7267; neighbours 1 Si at 1.59 Å, 1 Al at 1.80 Å, 2 Na at 2.47–2.75 Å
O ×4 at 0.9685 0.1755 0.5071; neighbours 1 Si at 1.59 Å, 1 Al at 1.82 Å, 2 Na at 2.35–2.89 Å
O ×4 at 0.3531 0.3734 0.1476; neighbours 1 Si at 1.64 Å, 1 Ge at 1.82 Å, 2 Na at 2.42–2.71 Å
O ×4 at 0.4173 0.0713 0.2649; neighbours 1 Si at 1.65 Å, 1 Ge at 1.84 Å, 2 Na at 2.53–2.73 Å
O ×4 at 0.5426 0.3199 0.5075; neighbours 1 P at 1.54 Å, 1 Ge at 1.90 Å, 2 Na at 2.76–2.89 Å
O ×4 at 0.2572 0.3150 0.7706; neighbours 1 Si at 1.62 Å, 1 Al at 1.93 Å, 3 Na at 2.29–2.38 Å
O ×4 at 0.0783 0.3479 0.4239; neighbours 1 Si at 1.61 Å, 1 Al at 1.88 Å, 3 Na at 2.34 Å
O ×4 at 0.1518 0.0667 0.5642; neighbours 1 P at 1.52 Å, 1 Al at 2.06 Å, 3 Na at 2.39–2.41 Å
O ×4 at 0.2394 0.1849 0.2227; neighbours 1 P at 1.55 Å, 1 Ge at 2.01 Å, 3 Na at 2.35–2.49 Å
O ×4 at 0.4150 0.1450 0.5603; neighbours 1 Si at 1.64 Å, 1 Ge at 1.88 Å, 3 Na at 2.31–2.47 Å
O ×4 at 0.3510 0.4156 0.4399; neighbours 1 Si at 1.65 Å, 1 Ge at 1.89 Å, 3 Na at 2.32–2.46 Å
Volume 226.7 Å³ per formula unit, formation energy -1301 kcal/mol